Polymorphs of MgWSi2O6 (computed, from a machine-learned potential, ±6 kJ/mol)

1) C2/c, 102.8 Å³ per formula unit, relative energy 0.0 kJ/mol; a = 10.073 Å, b = 8.646 Å, c = 4.807 Å, β = 100.7 °
   Mg: 6 O at 2.00–2.24 Å
   Si: 4 O at 1.59–1.67 Å
   W: 6 O at 2.17–2.23 Å, 2 W at 2.67 Å
   O: 1 to 2 Si at 1.59–1.67 Å, 1 Mg at 2.00–2.24 Å, 0 to 2 W at 2.17–2.23 Å

2) Pbca, 114.0 Å³ per formula unit, relative energy 123.0 kJ/mol; a = 5.323 Å, b = 18.666 Å, c = 9.177 Å
   Mg: 6 O at 2.03–2.22 Å
   Si: 4 O at 1.59–1.68 Å
   W: 5 O at 2.12–2.57 Å
   O: 1 to 2 Si at 1.59–1.68 Å, 0 to 2 Mg at 2.03–2.22 Å, 0 to 1 W at 2.12–2.57 Å

* * *

Polymorphs of MgWTeO6

A) P1, 122.4 Å³ per formula unit, energy above the lowest 39.0 kJ/mol; a = 5.217 Å, b = 5.387 Å, c = 5.718 Å, α = 65.0 °, β = 62.9 °, γ = 62.6 °
   Mg: 5 O at 1.95–2.08 Å
   Te: 3 O at 1.87–1.94 Å
   W: 6 O at 1.77–2.22 Å
   O: 0 to 1 Te at 1.87–1.94 Å, 0 to 1 Mg at 1.95–2.08 Å, 1 W at 1.77–2.22 Å

B) R3, 125.6 Å³ per formula unit, energy above the lowest 0.0 kJ/mol; a = 5.170 Å, c = 16.278 Å
   Mg: 6 O at 2.03–2.07 Å
   Te: 3 O at 1.90 Å
   W: 6 O at 1.76–2.19 Å
   O: 1 W at 1.76–2.19 Å, 1 Mg at 2.03–2.07 Å, 0 to 1 Te at 1.90 Å

* * *

Polymorphs of MgY2 (±1.9 kJ/mol)

A) I4/mmm, 87.3 Å³ per formula unit, relative energy 5.4 kJ/mol; a = 3.726 Å, c = 12.580 Å
   Y (0.500, 0.500, 0.348): 4 Mg at 3.26 Å, 9 Y at 3.60–3.84 Å
   Mg (0.500, 0.500, 0.000): 8 Y at 3.26 Å

B) Cmcm, 86.8 Å³ per formula unit, relative energy 0.0 kJ/mol; a = 3.731 Å, b = 17.079 Å, c = 5.451 Å
   Y (0.500, 0.411, 0.250): 6 Mg at 3.27–3.32 Å, 8 Y at 3.60–4.08 Å
   Y (0.500, 0.727, 0.250): 2 Mg at 3.28 Å, 10 Y at 3.40–3.73 Å
   Mg (0.000, 0.569, 0.250): 8 Y at 3.27–3.32 Å

C) R32, 88.6 Å³ per formula unit, relative energy 41.3 kJ/mol; a = 6.012 Å, c = 16.988 Å
   Y (0.000, 0.674, 0.000): 8 Y at 3.40–3.51 Å, 4 Mg at 3.45–3.48 Å
   Y (0.333, 0.667, 0.167): 6 Mg at 3.47 Å, 6 Y at 3.48 Å
   Mg (0.667, 0.333, 0.167): 9 Y at 3.45–3.48 Å, 3 Mg at 3.47 Å

D) Cmmm, 88.0 Å³ per formula unit, relative energy 29.8 kJ/mol; a = 4.918 Å, b = 14.563 Å, c = 4.913 Å
   Y (0.500, 0.000, 0.500): 4 Mg at 3.46 Å, 8 Y at 3.48 Å
   Y (0.000, 0.169, 0.500): 6 Y at 3.41–3.48 Å, 6 Mg at 3.42–3.48 Å
   Y (0.000, 0.000, 0.000): 4 Mg at 3.46 Å, 8 Y at 3.48 Å
   Mg (0.000, 0.333, 0.000): 10 Y at 3.42–3.48 Å, 2 Mg at 3.44 Å

* * *

Polymorphs of MgY2Cd (±0.6 kcal/mol)

1) Fm-3m, 104.7 Å³ per formula unit, energy above the lowest 0.5 kcal/mol
   Y: 4 Mg at 3.24 Å, 4 Cd at 3.24 Å, 6 Y at 3.74 Å
   Mg: 8 Y at 3.24 Å
   Cd: 8 Y at 3.24 Å
2) P4/mmm, 104.8 Å³ per formula unit, energy above the lowest 0.0 kcal/mol
   Y: 4 Cd at 3.24 Å, 4 Mg at 3.24 Å, 6 Y at 3.72–3.79 Å
   Mg: 8 Y at 3.24 Å
   Cd: 8 Y at 3.24 Å

* * *

Polymorphs of MgY2Cr2O8 (±8 kJ/mol)

1) C2, 175.4 Å³ per formula unit, relative energy 30.4 kJ/mol
   Y: 6 O at 2.18–2.40 Å
   Mg: 4 O at 1.94–1.97 Å
   Cr: 6 O at 1.84–2.18 Å
   O: 1 to 2 Cr at 1.84–2.18 Å, 0 to 1 Mg at 1.94–1.97 Å, 1 to 2 Y at 2.18–2.40 Å

2) C2, 164.8 Å³ per formula unit, relative energy 0.0 kJ/mol
   Y: 8 O at 2.23–2.71 Å
   Mg: 6 O at 1.95–2.28 Å
   Cr: 4 O at 1.72–1.83 Å
   O: 1 Cr at 1.72–1.83 Å, 0 to 1 Mg at 1.95–2.28 Å, 2 Y at 2.23–2.71 Å

3) C2, 167.3 Å³ per formula unit, relative energy 13.8 kJ/mol
   Y: 8 O at 2.23–2.50 Å
   Mg: 4 O at 1.95 Å
   Cr: 4 O at 1.73–1.84 Å
   O: 1 Cr at 1.73–1.84 Å, 2 Y at 2.23–2.50 Å, 0 to 1 Mg at 1.95 Å

* * *

Polymorphs of MgY2Cr3O9 (±7 meV/atom)

a) Imm2, 207.8 Å³ per formula unit, energy above the lowest 78 meV/atom; a = 3.545 Å, b = 3.894 Å, c = 30.106 Å
   Y: 6 O at 2.19–2.35 Å
   Mg: 5 O at 1.93–2.05 Å
   Cr: 5 O at 1.73–1.99 Å
   O: 0 to 2 Mg at 1.93–2.05 Å, 0 to 2 Y at 2.19–2.35 Å, 0 to 2 Cr at 1.73–1.99 Å

b) Pm, 168.6 Å³ per formula unit, energy above the lowest 0 meV/atom; a = 3.821 Å, b = 11.349 Å, c = 3.888 Å, β = 90.3 °
   Y: 12 O at 2.28–3.18 Å
   Mg: 4 O at 1.95–2.01 Å
   Cr: 6 O at 1.80–2.01 Å
   O: 2 Cr at 1.80–2.01 Å, 0 to 4 Y at 2.28–3.18 Å, 0 to 2 Mg at 1.95–2.01 Å